# Relaxed crystal structures (calculated, from a machine-learned potential, ±5 kJ/mol per atom)

### Mg6MnAlO8
Space group Amm2 (No. 38), 32 atoms in the conventional cell
Cell: a = 8.317 Å, b = 6.211 Å, c = 5.930 Å
Mg ×2 at 0.0000 0.0000 0.0014; neighbours 6 O at 2.11–2.15 Å
Mg ×2 at 0.0000 0.0000 0.4973; neighbours 6 O at 2.02–2.15 Å
Mg ×8 at 0.7501 0.7549 0.7479; neighbours 6 O at 2.08–2.17 Å
Mn ×2 at 0.5000 0.0000 0.4433; neighbours 6 O at 2.04–2.41 Å
Al ×2 at 0.5000 0.0000 0.9926; neighbours 4 O at 1.78–2.05 Å
O ×4 at 0.7465 0.0000 0.0031; neighbours 1 Al at 2.05 Å, 5 Mg at 2.11–2.15 Å
O ×4 at 0.7572 0.0000 0.4980; neighbours 5 Mg at 2.02–2.17 Å, 1 Mn at 2.16 Å
O ×4 at 0.5000 0.7928 0.7861; neighbours 1 Al at 1.78 Å, 2 Mn at 2.04–2.41 Å, 2 Mg at 2.11 Å
O ×4 at 0.0000 0.7514 0.7494; neighbours 6 Mg at 2.08–2.15 Å
Volume 153.2 Å³ per formula unit, formation energy -4306 kJ/mol

---

### MgMn2Al2O6
Space group R-3 (No. 148), 33 atoms in the conventional cell
Cell: a = 5.045 Å, c = 14.556 Å
Mg ×3 at 0.3333 0.6667 0.6667; neighbours 6 O at 2.03 Å
Mn ×6 at 0.6667 0.3333 0.7091; neighbours 6 O at 2.05–2.49 Å
Al ×6 at 0.3333 0.6667 0.8420; neighbours 6 O at 1.87–1.99 Å
O ×18 at 0.6628 0.9482 0.7564; neighbours 2 Al at 1.87–1.99 Å, 1 Mg at 2.03 Å, 2 Mn at 2.05–2.49 Å
Volume 106.9 Å³ per formula unit, formation energy -3002 kJ/mol
Same arrangement of atoms: Ag2MgCo2O6, MgYb2Ti2O6, MgCd2Co2O6, MgCo2Al2O6

---

### Mg2Mn3AlS8
Space group R-3m (No. 166), 42 atoms in the conventional cell
Cell: a = 7.229 Å, c = 17.637 Å
Mg ×6 at 0.6667 0.3333 0.2088; neighbours 4 S at 2.41 Å
Mn ×9 at 0.5000 0.0000 0.0000; neighbours 6 S at 2.45 Å
Al ×3 at 0.6667 0.3333 0.8333; neighbours 6 S at 2.41 Å
S ×6 at 0.6667 0.3333 0.0724; neighbours 1 Mg at 2.41 Å, 3 Mn at 2.45 Å
S ×18 at 0.5163 0.0326 0.7482; neighbours 1 Al at 2.41 Å, 1 Mg at 2.41 Å, 2 Mn at 2.46 Å
Volume 266.1 Å³ per formula unit, formation energy -1516 kJ/mol
Same arrangement of atoms: Mg2Mn3CrS8, Mg2AlV3S8, Li2Cr3SbO8, Mg2FeV3S8

---

### Mg6MoAl
Space group Amm2 (No. 38), 16 atoms in the conventional cell
Cell: a = 4.814 Å, b = 6.084 Å, c = 10.677 Å
Mg ×4 at 0.0000 0.2623 0.0851; neighbours 1 Al at 2.83 Å, 8 Mg at 2.89–3.19 Å, 2 Mo at 2.98 Å
Mg ×2 at 0.0000 0.0000 0.3302; neighbours 10 Mg at 2.96–3.08 Å, 2 Al at 3.05 Å
Mg ×4 at 0.5000 0.7466 0.4200; neighbours 2 Mo at 2.98–3.16 Å, 8 Mg at 2.98–3.10 Å, 2 Al at 3.06 Å
Mg ×2 at 0.5000 0.0000 0.1682; neighbours 10 Mg at 2.96–3.10 Å, 2 Mo at 3.04 Å
Al ×2 at 0.0000 0.5000 0.3124; neighbours 2 Mo at 2.80 Å, 8 Mg at 2.83–3.06 Å
Mo ×2 at 0.5000 0.5000 0.1789; neighbours 2 Al at 2.80 Å, 10 Mg at 2.98–3.16 Å
Volume 156.3 Å³ per formula unit, formation energy 128 kJ/mol

---

### Mg6MoAl
Space group Amm2 (No. 38), 16 atoms in the conventional cell
Cell: a = 4.928 Å, b = 5.852 Å, c = 10.778 Å
Mg ×4 at 0.0000 0.2511 0.4221; neighbours 8 Mg at 2.91–3.06 Å, 2 Al at 3.04–3.10 Å, 2 Mo at 3.04–3.09 Å
Mg ×4 at 0.5000 0.7393 0.0832; neighbours 8 Mg at 2.80–3.21 Å, 2 Mo at 3.00 Å, 2 Al at 3.04 Å
Mg ×2 at 0.5000 0.0000 0.3248; neighbours 10 Mg at 2.93–3.12 Å, 2 Al at 2.98 Å
Mg ×2 at 0.5000 0.5000 0.3211; neighbours 10 Mg at 2.92–3.21 Å, 2 Mo at 2.93 Å
Al ×2 at 0.0000 0.0000 0.1693; neighbours 2 Mo at 2.93 Å, 10 Mg at 2.98–3.10 Å
Mo ×2 at 0.0000 0.5000 0.1741; neighbours 2 Al at 2.93 Å, 10 Mg at 2.93–3.09 Å
Volume 155.4 Å³ per formula unit, formation energy 139 kJ/mol

---

### TlMgAlMo2O8
Space group P1 (No. 1), 13 atoms in the conventional cell
Cell: a = 5.196 Å, b = 5.654 Å, c = 6.547 Å, α = 81.08 °, β = 72.81 °, γ = 72.81 °
Mg ×1 at 0.5910 0.8368 0.8142; neighbours 5 O at 2.00–2.17 Å
Al ×1 at 0.8921 0.1036 0.0161; neighbours 4 O at 1.75–1.79 Å
Tl ×1 at 0.1248 0.0414 0.4588; neighbours 8 O at 2.57–3.11 Å
Mo ×1 at 0.3382 0.3956 0.7385; neighbours 5 O at 1.74–2.05 Å
Mo ×1 at 0.6389 0.5990 0.2847; neighbours 5 O at 1.75–2.12 Å
O ×1 at 0.2131 0.0797 0.8188; neighbours 1 Al at 1.77 Å, 1 Mo at 2.02 Å, 1 Mg at 2.03 Å, 1 Tl at 2.58 Å
O ×1 at 0.0204 0.6230 0.7857; neighbours 1 Mo at 1.74 Å, 1 Mg at 2.17 Å, 1 Tl at 3.00 Å
O ×1 at 0.6475 0.1723 0.8606; neighbours 1 Al at 1.78 Å, 1 Mo at 2.02 Å, 1 Mg at 2.08 Å, 1 Tl at 3.05 Å
O ×1 at 0.4366 0.6766 0.1008; neighbours 1 Mo at 1.75 Å, 1 Mg at 2.00 Å, 1 Tl at 3.11 Å
O ×1 at 0.5851 0.6300 0.5939; neighbours 2 Mo at 1.99–2.05 Å, 1 Mg at 2.00 Å, 1 Tl at 3.04 Å
O ×1 at 0.4348 0.3249 0.4556; neighbours 2 Mo at 1.84–2.12 Å, 1 Tl at 2.58 Å
O ×1 at 0.8194 0.8561 0.1985; neighbours 1 Al at 1.75 Å, 1 Mo at 1.88 Å, 1 Tl at 3.11 Å
O ×1 at 0.9249 0.3277 0.1654; neighbours 1 Al at 1.79 Å, 1 Mo at 1.87 Å, 1 Tl at 2.57 Å
Volume 175.0 Å³ per formula unit, formation energy -2653 kJ/mol

---

### TlMgAlMo2O8
Space group P1 (No. 1), 13 atoms in the conventional cell
Cell: a = 4.926 Å, b = 5.054 Å, c = 6.762 Å, α = 86.78 °, β = 78.01 °, γ = 81.58 °
Mg ×1 at 0.7174 0.3717 0.3347; neighbours 5 O at 1.97–2.32 Å
Al ×1 at 0.9898 0.9676 0.0057; neighbours 6 O at 1.83–1.99 Å
Tl ×1 at 0.3020 0.9529 0.5208; neighbours 6 O at 2.42–3.02 Å
Mo ×1 at 0.7366 0.5242 0.8571; neighbours 6 O at 1.73–2.25 Å, 1 Mo at 2.61 Å
Mo ×1 at 0.2663 0.4235 0.0889; neighbours 6 O at 1.78–2.07 Å, 1 Mo at 2.61 Å
O ×1 at 0.1227 0.2877 0.8649; neighbours 1 Al at 1.96 Å, 2 Mo at 1.99–2.10 Å, 1 Tl at 2.86 Å
O ×1 at 0.3677 0.7530 0.9392; neighbours 2 Mo at 1.97–2.00 Å, 1 Al at 1.99 Å, 1 Tl at 3.02 Å
O ×1 at 0.9148 0.8327 0.7777; neighbours 1 Al at 1.85 Å, 1 Mo at 1.90 Å, 1 Tl at 2.42 Å
O ×1 at 0.0542 0.1174 0.2293; neighbours 1 Al at 1.83 Å, 1 Mg at 1.97 Å, 1 Mo at 2.07 Å, 1 Tl at 2.57 Å
O ×1 at 0.3105 0.5039 0.3327; neighbours 1 Mo at 1.78 Å, 1 Mg at 2.02 Å, 2 Tl at 2.65–3.00 Å
O ×1 at 0.7067 0.4131 0.6261; neighbours 1 Mo at 1.73 Å, 1 Mg at 1.98 Å
O ×1 at 0.8711 0.6464 0.1324; neighbours 1 Al at 1.90 Å, 1 Mg at 2.01 Å, 2 Mo at 2.07–2.25 Å
O ×1 at 0.6403 0.2060 0.0405; neighbours 1 Al at 1.93 Å, 2 Mo at 1.98–2.03 Å, 1 Mg at 2.32 Å
Volume 162.8 Å³ per formula unit, formation energy -2783 kJ/mol

---

### Mg2Al3MoS8
Space group R-3m (No. 166), 42 atoms in the conventional cell
Cell: a = 7.161 Å, c = 17.883 Å
Mg ×6 at 0.3333 0.6667 0.7933; neighbours 4 S at 2.41 Å
Al ×9 at 0.3333 0.1667 0.6667; neighbours 6 S at 2.41–2.43 Å
Mo ×3 at 0.6667 0.3333 0.8333; neighbours 6 S at 2.49 Å
S ×18 at 0.9723 0.4861 0.7432; neighbours 1 Mg at 2.41 Å, 2 Al at 2.41 Å, 1 Mo at 2.49 Å
S ×6 at 0.0000 0.0000 0.7381; neighbours 1 Mg at 2.42 Å, 3 Al at 2.43 Å
Volume 264.7 Å³ per formula unit, formation energy -1746 kJ/mol
Same arrangement of atoms: Mg2CrIn3S8, Mg2ScCr3S8, Li2Fe3SbO8, Mg2ScTi3S8

* * *

# Relaxed crystal structures (±0.03 eV per atom)

### Na3Mg2Al2PS5O24
Space group P1 (No. 1), 111 atoms in the conventional cell
Cell: a = 8.391 Å, b = 8.430 Å, c = 21.355 Å, α = 89.81 °, β = 89.85 °, γ = 60.19 °
Na: neighbours 6 to 10 O at 2.20–3.04 Å
Mg: neighbours 6 O at 1.94–2.16 Å
Al: neighbours 6 O at 1.76–2.02 Å
P: neighbours 4 O at 1.50–1.56 Å
S: neighbours 4 O at 1.44–1.49 Å
O: neighbours 0 to 1 S at 1.44–1.49 Å, 0 to 1 Al at 1.76–2.02 Å, 0 to 2 Na at 2.20–3.04 Å, 0 to 1 P at 1.50–1.56 Å, 0 to 1 Mg at 1.94–2.16 Å
Volume 436.9 Å³ per formula unit, formation energy -84.80 eV per formula unit

### Na3Mg3AlS6O24
Space group P1 (No. 1), 111 atoms in the conventional cell
Cell: a = 8.494 Å, b = 8.500 Å, c = 21.536 Å, α = 89.78 °, β = 89.85 °, γ = 60.12 °
Na: neighbours 6 to 8 O at 2.28–2.89 Å
Mg: neighbours 6 O at 1.92–2.21 Å
Al: neighbours 6 O at 1.86–1.94 Å
S: neighbours 4 O at 1.44–1.49 Å
O: neighbours 1 S at 1.44–1.49 Å, 0 to 1 Mg at 1.92–2.21 Å, 0 to 3 Na at 2.28–2.89 Å, 0 to 1 Al at 1.86–1.94 Å
Volume 449.4 Å³ per formula unit, formation energy -80.76 eV per formula unit

### Na8Mg2Al2Si3S3O24
Space group P1 (No. 1), 126 atoms in the conventional cell
Cell: a = 8.744 Å, b = 8.819 Å, c = 21.970 Å, α = 84.50 °, β = 85.63 °, γ = 60.85 °
Na: neighbours 5 to 8 O at 2.20–3.04 Å
Mg: neighbours 5 to 6 O at 1.88–2.26 Å
Al: neighbours 4 to 6 O at 1.73–2.06 Å
Si: neighbours 4 O at 1.58–1.70 Å
S: neighbours 4 O at 1.44–1.49 Å
O: neighbours 0 to 1 Si at 1.58–1.70 Å, 0 to 1 Mg at 1.88–2.26 Å, 1 to 4 Na at 2.20–3.04 Å, 0 to 1 S at 1.44–1.49 Å, 0 to 1 Al at 1.73–2.06 Å
Volume 490.6 Å³ per formula unit, formation energy -105.21 eV per formula unit

### Na3MgAlSiS2O12
Space group Cc (No. 9), 240 atoms in the conventional cell
Cell: a = 15.284 Å, b = 8.620 Å, c = 21.412 Å, β = 92.04 °
Na ×4 at 0.4987 0.8621 0.2504
Na ×4 at 0.3139 0.2996 0.2195
Na ×4 at 0.1737 0.7944 0.5706
Na ×4 at 0.4756 0.8044 0.5896
Na ×4 at 0.3479 0.3594 0.9324
Na ×4 at 0.0274 0.3195 0.9077
Na ×4 at 0.0014 0.9894 0.5007
Na ×4 at 0.1580 0.5046 0.8257
Na ×4 at 0.3177 0.9627 0.1709
Mg ×4 at 0.0152 0.0075 0.3535
Mg ×4 at 0.1571 0.4729 0.6773
Mg ×4 at 0.3385 0.0318 0.0223
Al ×4 at 0.4798 0.4945 0.6574
Al ×4 at 0.1879 0.5752 0.9776
Al ×4 at 0.3562 0.0012 0.3207
Si ×4 at 0.4939 0.2064 0.2503
Si ×4 at 0.3138 0.6035 0.5821
Si ×4 at 0.4961 0.1500 0.9270
S ×4 at 0.3488 0.6434 0.2655
S ×4 at 0.1405 0.1332 0.2442
S ×4 at 0.1642 0.1676 0.5837
S ×4 at 0.0024 0.6611 0.5849
S ×4 at 0.3354 0.7274 0.9152
S ×4 at 0.2039 0.1446 0.9063
O ×4 at 0.0070 0.8072 0.3122
O ×4 at 0.3900 0.5906 0.3239
O ×4 at 0.0979 0.1370 0.3045
O ×4 at 0.4670 0.6840 0.6894
O ×4 at 0.0905 0.9704 0.7012
O ×4 at 0.4098 0.3809 0.7140
O ×4 at 0.1811 0.2592 0.6393
O ×4 at 0.0619 0.5340 0.6047
O ×4 at 0.2506 0.5715 0.6377
O ×4 at 0.1640 0.7346 0.0267
O ×4 at 0.2610 0.4528 0.0162
O ×4 at 0.0270 0.2793 0.0241
O ×4 at 0.3286 0.8387 0.9649
O ×4 at 0.2454 0.1361 0.9688
O ×4 at 0.4418 0.1166 0.9876
O ×4 at 0.3394 0.2015 0.3532
O ×4 at 0.4482 0.9325 0.3646
O ×4 at 0.2545 0.9489 0.3626
O ×4 at 0.4103 0.3756 0.4253
O ×4 at 0.0035 0.1660 0.4188
O ×4 at 0.1146 0.9141 0.4104
O ×4 at 0.0774 0.0938 0.5839
O ×4 at 0.0153 0.7881 0.6309
O ×4 at 0.4092 0.5175 0.5892
O ×4 at 0.0740 0.4111 0.7387
O ×4 at 0.1407 0.7051 0.7220
O ×4 at 0.2663 0.4366 0.7536
O ×4 at 0.2536 0.6308 0.9120
O ×4 at 0.2037 0.3066 0.8862
O ×4 at 0.0915 0.5551 0.9331
O ×4 at 0.2312 0.9520 0.0786
O ×4 at 0.3275 0.2104 0.0804
O ×4 at 0.4118 0.8947 0.0867
O ×4 at 0.4065 0.0873 0.2543
O ×4 at 0.3360 0.8142 0.2670
O ×4 at 0.2308 0.0778 0.2479
Volume 234.9 Å³ per formula unit, formation energy -48.02 eV per formula unit

### Na7MgAl3Si3S3O24
Space group P1 (No. 1), 123 atoms in the conventional cell
Cell: a = 8.679 Å, b = 8.805 Å, c = 21.400 Å, α = 89.78 °, β = 88.26 °, γ = 60.72 °
Na: neighbours 6 to 9 O at 2.20–3.03 Å
Mg: neighbours 5 to 6 O at 1.93–2.42 Å
Al: neighbours 4 to 6 O at 1.73–2.27 Å
Si: neighbours 4 O at 1.58–1.68 Å
S: neighbours 4 O at 1.44–1.51 Å
O: neighbours 0 to 1 S at 1.44–1.51 Å, 0 to 1 Mg at 1.93–2.42 Å, 0 to 4 Na at 2.20–3.03 Å, 0 to 1 Si at 1.58–1.68 Å, 0 to 1 Al at 1.73–2.27 Å
Volume 475.2 Å³ per formula unit, formation energy -104.08 eV per formula unit

### Na4Mg2Al2SiS5O24
Space group P1 (No. 1), 114 atoms in the conventional cell
Cell: a = 8.486 Å, b = 8.517 Å, c = 21.445 Å, α = 89.43 °, β = 89.93 °, γ = 60.22 °
Na: neighbours 6 to 8 O at 2.21–2.87 Å
Mg: neighbours 6 O at 1.89–2.22 Å
Al: neighbours 6 O at 1.73–2.07 Å
Si: neighbours 4 O at 1.59–1.67 Å
S: neighbours 4 O at 1.44–1.49 Å
O: neighbours 0 to 1 S at 1.44–1.49 Å, 0 to 1 Mg at 1.89–2.22 Å, 0 to 3 Na at 2.21–2.87 Å, 0 to 1 Al at 1.73–2.07 Å, 0 to 1 Si at 1.59–1.67 Å
Volume 448.4 Å³ per formula unit, formation energy -87.31 eV per formula unit

### Na12Mg5Al2Si29O72
Space group P2 (No. 3), 120 atoms in the conventional cell
Cell: a = 5.241 Å, b = 8.574 Å, c = 26.782 Å, β = 93.80 °
Na: neighbours 8 O at 2.31–2.91 Å
Mg: neighbours 6 O at 1.96–2.19 Å
Al: neighbours 6 O at 1.83–2.03 Å
Si: neighbours 4 to 6 O at 1.57–1.84 Å
O: neighbours 1 to 2 Si at 1.57–1.84 Å, 1 to 2 Na at 2.31–2.91 Å, 0 to 1 Mg at 1.96–2.19 Å, 0 to 2 Al at 1.83–2.03 Å
Volume 1200.9 Å³ per formula unit, formation energy -367.43 eV per formula unit

### Na4MgAl2Si9O24
Space group P2_1 (No. 4), 80 atoms in the conventional cell
Cell: a = 5.223 Å, b = 8.535 Å, c = 17.858 Å, β = 91.52 °
Na ×2 at 0.6257 0.2978 0.3745
Na ×2 at 0.8773 0.8024 0.1239
Na ×2 at 0.3711 0.2037 0.1275
Na ×2 at 0.8800 0.1980 0.6217
Mg ×2 at 0.8762 0.5931 0.6257
Al ×2 at 0.1249 0.9091 0.8743
Al ×2 at 0.3741 0.5960 0.1245
Si ×2 at 0.5374 0.5908 0.4788
Si ×2 at 0.7835 0.0908 0.2304
Si ×2 at 0.9590 0.0961 0.0210
Si ×2 at 0.0470 0.4053 0.4809
Si ×2 at 0.2908 0.0972 0.7281
Si ×2 at 0.2962 0.9038 0.2304
Si ×2 at 0.3756 0.4064 0.6245
Si ×2 at 0.4576 0.9096 0.0206
Si ×2 at 0.7897 0.9114 0.7305
O ×2 at 0.5241 0.5649 0.5692
O ×2 at 0.7057 0.0093 0.0519
O ×2 at 0.7628 0.2623 0.1954
O ×2 at 0.7557 0.7397 0.7008
O ×2 at 0.7664 0.0652 0.3206
O ×2 at 0.7992 0.5094 0.4517
O ×2 at 0.8025 0.9307 0.8215
O ×2 at 0.9580 0.5025 0.7961
O ×2 at 0.0113 0.7663 0.9436
O ×2 at 0.0021 0.2354 0.4505
O ×2 at 0.0489 0.5797 0.0698
O ×2 at 0.0829 0.4150 0.5722
O ×2 at 0.2050 0.9952 0.0531
O ×2 at 0.2563 0.2666 0.6887
O ×2 at 0.2596 0.7357 0.1940
O ×2 at 0.3001 0.0815 0.8192
O ×2 at 0.3294 0.9097 0.3220
O ×2 at 0.2962 0.4890 0.4448
O ×2 at 0.4540 0.5147 0.3026
O ×2 at 0.4577 0.4899 0.8051
O ×2 at 0.4471 0.9272 0.9293
O ×2 at 0.4918 0.2623 0.5595
O ×2 at 0.4881 0.7387 0.0551
O ×2 at 0.9567 0.4974 0.3024
Volume 397.9 Å³ per formula unit, formation energy -123.90 eV per formula unit